Crystal structures (calculated, ±6 kJ/mol per atom)

### U2PdSi3
Space group Pmm2 (No. 25), 6 atoms in the conventional cell
Cell: a = 3.880 Å, b = 4.121 Å, c = 7.048 Å
U ×1 at 0.5000 0.5000 0.9891; neighbours 10 Si at 2.98–3.09 Å, 2 Pd at 3.10 Å, 8 U at 3.88–4.22 Å
U ×1 at 0.5000 0.0000 0.5109; neighbours 8 Si at 2.99–3.12 Å, 4 Pd at 3.10 Å, 8 U at 3.88–4.22 Å
Si ×1 at 0.0000 0.0000 0.8339; neighbours 3 Si at 2.33–2.37 Å, 6 U at 2.99–3.03 Å
Si ×1 at 0.0000 0.0000 0.1642; neighbours 1 Si at 2.33 Å, 2 Pd at 2.38 Å, 6 U at 3.09–3.12 Å
Si ×1 at 0.0000 0.5000 0.6690; neighbours 2 Si at 2.37 Å, 1 Pd at 2.37 Å, 6 U at 2.98–3.04 Å
Pd ×1 at 0.0000 0.5000 0.3328; neighbours 3 Si at 2.37 Å, 6 U at 3.10 Å
Volume 112.7 Å³ per formula unit, formation energy -350 kJ/mol

### RbHf2Br9
Space group P2/c (No. 13), 24 atoms in the conventional cell
Cell: a = 9.888 Å, b = 6.624 Å, c = 12.752 Å, β = 112.75 °
Rb ×2 at 0.0000 0.5868 0.2500; neighbours 12 Br at 3.63–3.96 Å
Hf ×4 at 0.3215 0.2579 0.1309; neighbours 6 Br at 2.48–2.74 Å
Br ×4 at 0.2894 0.1006 0.9460; neighbours 1 Hf at 2.48 Å, 1 Rb at 3.63 Å
Br ×4 at 0.1042 0.1043 0.1560; neighbours 1 Hf at 2.51 Å, 2 Rb at 3.70–3.90 Å
Br ×2 at 0.5000 0.9557 0.2500; neighbours 2 Hf at 2.71 Å
Br ×4 at 0.5862 0.4134 0.1532; neighbours 2 Hf at 2.72–2.74 Å, 1 Rb at 3.96 Å
Br ×4 at 0.2003 0.5901 0.0551; neighbours 1 Hf at 2.51 Å, 2 Rb at 3.73–3.80 Å
Volume 385.1 Å³ per formula unit, formation energy -1942 kJ/mol

### Zr2TcIn
Space group Immm (No. 71), 8 atoms in the conventional cell
Cell: a = 3.669 Å, b = 4.842 Å, c = 8.840 Å
Zr ×4 at 0.5000 0.5000 0.7180; neighbours 4 Tc at 2.66–3.47 Å, 7 Zr at 3.09–3.85 Å, 4 In at 3.09 Å
In ×2 at 0.5000 0.0000 0.5000; neighbours 4 Tc at 3.04 Å, 8 Zr at 3.09 Å
Tc ×2 at 0.5000 0.0000 0.0000; neighbours 8 Zr at 2.66–3.47 Å, 4 In at 3.04 Å, 2 Tc at 3.67 Å
Volume 78.5 Å³ per formula unit, formation energy -106 kJ/mol

### Si3C10NO7
Space group Pca2_1 (No. 29), 84 atoms in the conventional cell
Cell: a = 8.876 Å, b = 11.904 Å, c = 10.968 Å
Si ×4 at 0.2404 0.9986 0.7780; neighbours 4 O at 1.60 Å
Si ×4 at 0.9914 0.8526 0.6665; neighbours 4 O at 1.59–1.66 Å
Si ×4 at 0.5184 0.1495 0.3893; neighbours 4 O at 1.60–1.65 Å
C ×4 at 0.1634 0.4523 0.4283; neighbours 3 C at 1.38–1.43 Å
C ×4 at 0.0940 0.5336 0.3553; neighbours 2 C at 1.38–1.40 Å
C ×4 at 0.1175 0.6472 0.3680; neighbours 1 O at 1.35 Å, 2 C at 1.37 Å
C ×4 at 0.2247 0.6529 0.4581; neighbours 3 C at 1.35–1.74 Å
C ×4 at 0.3116 0.6103 0.5483; neighbours 2 C at 1.33–1.35 Å
C ×4 at 0.2551 0.5150 0.5035; neighbours 3 C at 1.33–1.74 Å
C ×4 at 0.8683 0.6640 0.9459; neighbours 1 N at 1.40 Å, 2 C at 1.43–1.50 Å
C ×4 at 0.9774 0.8499 0.9386; neighbours 2 C at 1.30–1.43 Å
C ×4 at 0.5905 0.8029 0.5308; neighbours 1 N at 1.28 Å, 1 C at 1.30 Å
C ×4 at 0.9476 0.7508 0.8698; neighbours 1 O at 1.33 Å, 2 C at 1.43–1.50 Å
N ×4 at 0.6578 0.7119 0.5603; neighbours 2 C at 1.28–1.40 Å
O ×4 at 0.9920 0.8126 0.5277; neighbours 2 Si at 1.60 Å
O ×4 at 0.8528 0.9361 0.6873; neighbours 2 Si at 1.60 Å
O ×4 at 0.6657 0.0718 0.3775; neighbours 2 Si at 1.61 Å
O ×4 at 0.9712 0.7375 0.7505; neighbours 1 C at 1.33 Å, 1 Si at 1.66 Å
O ×4 at 0.5451 0.2671 0.3130; neighbours 1 C at 1.35 Å, 1 Si at 1.65 Å
O ×4 at 0.1488 0.9120 0.6941; neighbours 2 Si at 1.59 Å
O ×4 at 0.3709 0.0909 0.3355; neighbours 2 Si at 1.60 Å
Volume 289.7 Å³ per formula unit, formation energy -1195 kJ/mol

### CsCo2As2
Space group I4/mmm (No. 139), 10 atoms in the conventional cell
Cell: a = 3.818 Å, c = 14.706 Å
Cs ×2 at 0.5000 0.5000 0.5000; neighbours 8 As at 3.59 Å, 8 Cs at 3.82–5.40 Å, 8 Co at 4.14 Å
Co ×4 at 0.5000 0.0000 0.7500; neighbours 4 As at 2.32 Å, 4 Co at 2.70 Å, 4 Cs at 4.14 Å
As ×4 at 0.5000 0.5000 0.8395; neighbours 4 Co at 2.32 Å, 4 Cs at 3.59 Å
Volume 107.2 Å³ per formula unit, formation energy -217 kJ/mol
Same arrangement of atoms: RbCo2As2

### Li8WO6
Space group P-1 (No. 2), 15 atoms in the conventional cell
Cell: a = 5.357 Å, b = 5.363 Å, c = 5.902 Å, α = 63.11 °, β = 89.93 °, γ = 60.84 °
Li ×2 at 0.2354 0.8668 0.6388; neighbours 4 O at 1.86–2.00 Å
Li ×2 at 0.1045 0.4060 0.3570; neighbours 4 O at 1.87–2.02 Å
Li ×2 at 0.4926 0.7410 0.3609; neighbours 4 O at 1.86–2.01 Å
Li ×2 at 0.3548 0.3147 0.0279; neighbours 6 O at 2.07–2.43 Å
W ×1 at 0.0000 0.0000 0.0000; neighbours 6 O at 2.04–2.12 Å
O ×2 at 0.0969 0.1359 0.2437; neighbours 6 Li at 1.87–2.43 Å, 1 W at 2.05 Å
O ×2 at 0.2297 0.1549 0.7573; neighbours 6 Li at 1.86–2.35 Å, 1 W at 2.04 Å
O ×2 at 0.6094 0.4799 0.7587; neighbours 6 Li at 1.86–2.25 Å, 1 W at 2.12 Å
Volume 126.7 Å³ per formula unit, formation energy -2987 kJ/mol

### HoCd2
Space group P6/mmm (No. 191), 3 atoms in the conventional cell
Cell: a = 4.873 Å, c = 3.410 Å
Ho ×1 at 0.0000 0.0000 0.0000; neighbours 12 Cd at 3.29 Å, 2 Ho at 3.41 Å
Cd ×2 at 0.6667 0.3333 0.5000; neighbours 5 Cd at 2.81–3.41 Å, 6 Ho at 3.29 Å
Volume 70.1 Å³ per formula unit, formation energy -105 kJ/mol
Same arrangement of atoms: GdCd2, ErCd2, TmCd2, SmCd2

### CsDy2Ag3Te5
Space group Cmcm (No. 63), 44 atoms in the conventional cell
Cell: a = 4.510 Å, b = 16.160 Å, c = 18.331 Å
Cs ×4 at 0.0000 0.4427 0.7500; neighbours 8 Te at 3.76–3.83 Å, 7 Ag at 4.16–4.58 Å, 2 Cs at 4.51 Å, 2 Dy at 4.93 Å
Dy ×8 at 0.0000 0.3085 0.4057; neighbours 6 Te at 3.04–3.12 Å, 5 Ag at 3.68–3.80 Å, 4 Dy at 4.51–4.54 Å, 1 Cs at 4.93 Å
Ag ×4 at 0.0000 0.1590 0.7500; neighbours 4 Te at 2.75–2.85 Å, 4 Dy at 3.68 Å, 3 Cs at 4.16–4.58 Å
Ag ×8 at 0.5000 0.4166 0.9656; neighbours 4 Te at 2.81–2.84 Å, 1 Ag at 2.98 Å, 3 Dy at 3.70–3.80 Å, 2 Cs at 4.57 Å
Te ×8 at 0.5000 0.4362 0.3812; neighbours 3 Ag at 2.83–2.85 Å, 2 Dy at 3.09 Å, 2 Cs at 3.83 Å
Te ×8 at 0.0000 0.3223 0.9278; neighbours 2 Ag at 2.81 Å, 3 Dy at 3.06–3.12 Å, 1 Cs at 3.80 Å
Te ×4 at 0.5000 0.2566 0.7500; neighbours 2 Ag at 2.75 Å, 2 Dy at 3.04 Å, 2 Cs at 3.76 Å
Volume 334.0 Å³ per formula unit, formation energy -1127 kJ/mol